# Crystal structure (computed, ±5 kJ/mol per atom)

### Tb3Cu3Sb4
Space group I-43d (No. 220), 40 atoms in the conventional cell
Cell: a = 9.495 Å
Tb ×12; neighbours 4 Cu at 2.91 Å, 8 Sb at 3.25–3.32 Å, 8 Tb at 4.44 Å
Cu ×12; neighbours 4 Sb at 2.64 Å, 4 Tb at 2.91 Å
Sb ×16; neighbours 3 Cu at 2.64 Å, 6 Tb at 3.25–3.32 Å
Volume 214.0 Å³ per formula unit, formation energy -857 kJ/mol
Same arrangement of atoms: Tm3Au3Sb4, Sm3Cu3Sb4, Er3Au3Sb4, Pr3Au3Bi4